Crystal structures (calculated, from a machine-learned potential, ±1.2 kcal/mol per atom)

### KAlTi3O8
Space group Cm (No. 8), 26 atoms in the conventional cell
Cell: a = 14.001 Å, b = 2.938 Å, c = 9.923 Å, β = 134.82 °
K ×2 at 0.4855 0.5000 0.0032; neighbours 12 O at 2.89–3.43 Å
Ti ×2 at 0.8206 0.0000 0.1676; neighbours 6 O at 1.88–2.00 Å
Ti ×2 at 0.1449 0.5000 0.5235; neighbours 6 O at 1.84–2.07 Å
Ti ×2 at 0.8186 0.5000 0.4904; neighbours 6 O at 1.93–1.99 Å
Al ×2 at 0.1303 0.0000 0.8154; neighbours 6 O at 1.85–1.95 Å
O ×2 at 0.8142 0.5000 0.2913; neighbours 3 Ti at 1.93–1.96 Å, 1 K at 3.29 Å
O ×2 at 0.1431 0.5000 0.7068; neighbours 1 Ti at 1.84 Å, 2 Al at 1.90 Å, 1 K at 3.43 Å
O ×2 at 0.9440 0.0000 0.6286; neighbours 1 Al at 1.85 Å, 2 Ti at 1.93 Å, 1 K at 3.33 Å
O ×2 at 0.0221 0.0000 0.3735; neighbours 3 Ti at 1.93–2.00 Å, 1 K at 3.33 Å
O ×2 at 0.8239 0.5000 0.0412; neighbours 1 Al at 1.95 Å, 2 Ti at 1.95 Å, 2 K at 2.94 Å
O ×2 at 0.1340 0.5000 0.9485; neighbours 1 Ti at 1.88 Å, 2 Al at 1.95 Å, 2 K at 2.89 Å
O ×2 at 0.6873 0.0000 0.3614; neighbours 3 Ti at 1.96–2.07 Å, 2 K at 2.94 Å
O ×2 at 0.2801 0.0000 0.6488; neighbours 3 Ti at 1.99 Å, 2 K at 2.92 Å
Volume 144.8 Å³ per formula unit, formation energy −960 kcal/mol

---

### CaFe3Si4O12
Space group C2 (No. 5), 80 atoms in the conventional cell
Cell: a = 12.130 Å, b = 8.996 Å, c = 9.755 Å, β = 124.21 °
Ca ×2 at 0.5000 0.1763 0.0000; neighbours 8 O at 2.28–2.63 Å
Ca ×2 at 0.5000 0.6748 0.5000; neighbours 8 O at 2.28–2.63 Å
Fe ×2 at 0.5000 0.2853 0.5000; neighbours 6 O at 2.10–2.18 Å
Fe ×4 at 0.7497 0.6166 0.2504; neighbours 4 O at 2.01–2.09 Å
Fe ×4 at 0.7498 0.9746 0.2497; neighbours 6 O at 2.03–2.19 Å
Fe ×2 at 0.0000 0.2856 0.0000; neighbours 6 O at 2.08–2.18 Å
Si ×4 at 0.2450 0.7835 0.4549; neighbours 4 O at 1.58–1.67 Å
Si ×4 at 0.7442 0.7821 0.9531; neighbours 4 O at 1.59–1.67 Å
Si ×4 at 0.5009 0.4624 0.7962; neighbours 4 O at 1.60–1.66 Å
Si ×4 at 0.0008 0.4635 0.2966; neighbours 4 O at 1.61–1.66 Å
O ×4 at 0.6203 0.3389 0.2709; neighbours 2 Si at 1.64 Å, 1 Ca at 2.63 Å
O ×4 at 0.6201 0.8396 0.7699; neighbours 2 Si at 1.64 Å, 1 Ca at 2.63 Å
O ×4 at 0.6234 0.3923 0.9763; neighbours 2 Si at 1.66 Å, 1 Ca at 2.54 Å
O ×4 at 0.6236 0.8948 0.4769; neighbours 2 Si at 1.66 Å, 1 Ca at 2.57 Å
O ×4 at 0.2013 0.7921 0.5836; neighbours 1 Si at 1.62 Å, 3 Fe at 2.09–2.15 Å
O ×4 at 0.6997 0.7876 0.0805; neighbours 1 Si at 1.61 Å, 3 Fe at 2.08–2.19 Å
O ×4 at 0.5469 0.4680 0.6709; neighbours 1 Si at 1.60 Å, 2 Fe at 2.13–2.18 Å, 1 Ca at 2.34 Å
O ×4 at 0.0466 0.4688 0.1710; neighbours 1 Si at 1.61 Å, 2 Fe at 2.13–2.18 Å, 1 Ca at 2.35 Å
O ×4 at 0.2906 0.6256 0.4329; neighbours 1 Si at 1.58 Å, 1 Fe at 2.07 Å, 1 Ca at 2.28 Å
O ×4 at 0.2895 0.1247 0.9279; neighbours 1 Si at 1.59 Å, 1 Fe at 2.03 Å, 1 Ca at 2.28 Å
O ×4 at 0.9414 0.1113 0.8224; neighbours 1 Si at 1.61 Å, 2 Fe at 2.01–2.14 Å
O ×4 at 0.9408 0.6124 0.3221; neighbours 1 Si at 1.61 Å, 2 Fe at 2.01–2.13 Å
Volume 220.1 Å³ per formula unit, formation energy −1258 kcal/mol

---

### HfB2O5
Space group P2_1/c (No. 14), 32 atoms in the conventional cell
Cell: a = 4.371 Å, b = 6.881 Å, c = 8.937 Å, β = 90.80 °
Hf ×4 at 0.5018 0.8868 0.6709; neighbours 8 O at 2.07–2.39 Å
B ×4 at 0.9635 0.5867 0.6658; neighbours 4 O at 1.42–1.53 Å
B ×4 at 0.0265 0.7290 0.9231; neighbours 4 O at 1.45–1.50 Å
O ×4 at 0.8290 0.1053 0.1507; neighbours 2 B at 1.45 Å, 1 Hf at 2.17 Å
O ×4 at 0.2674 0.5962 0.9679; neighbours 1 B at 1.45 Å, 2 Hf at 2.07–2.16 Å
O ×4 at 0.1968 0.1557 0.6927; neighbours 2 B at 1.50–1.53 Å, 2 Hf at 2.29–2.39 Å
O ×4 at 0.7133 0.0903 0.8210; neighbours 1 B at 1.42 Å, 2 Hf at 2.14–2.25 Å
O ×4 at 0.8457 0.7210 0.5538; neighbours 2 B at 1.45 Å, 1 Hf at 2.17 Å
Volume 67.2 Å³ per formula unit, formation energy −584 kcal/mol

---

### CH5AsF6O
Space group P2_1/m (No. 11), 28 atoms in the conventional cell
Cell: a = 4.762 Å, b = 7.091 Å, c = 8.404 Å, β = 98.00 °
As ×2 at 0.9370 0.2500 0.7040; neighbours 6 F at 1.71–1.75 Å
H ×4 at 0.5767 0.6240 0.9143; neighbours 1 C at 1.08 Å
H ×4 at 0.5951 0.6360 0.6395; neighbours 1 O at 0.99 Å
H ×2 at 0.1137 0.2500 0.1261; neighbours 1 C at 1.08 Å
C ×2 at 0.3431 0.2500 0.1361; neighbours 3 H at 1.08 Å, 1 O at 1.47 Å
O ×2 at 0.5356 0.7500 0.6930; neighbours 2 H at 0.99 Å, 1 C at 1.47 Å
F ×2 at 0.1005 0.2500 0.5352; neighbours 1 As at 1.71 Å
F ×4 at 0.1568 0.4249 0.7883; neighbours 1 As at 1.71 Å
F ×2 at 0.7597 0.2500 0.8680; neighbours 1 As at 1.71 Å
F ×4 at 0.3002 0.5808 0.3867; neighbours 1 As at 1.75 Å
Volume 140.5 Å³ per formula unit, formation energy −484 kcal/mol